# Relaxed crystal structure (calculated, from a machine-learned potential, ±5 kJ/mol per atom)

Co3Ga
Space group P6_3/mmc (No. 194), 8 atoms in the conventional cell
Cell: a = 5.068 Å, c = 4.115 Å
Ga ×2; neighbours 12 Co at 2.53 Å
Co ×6; neighbours 8 Co at 2.51–2.56 Å, 4 Ga at 2.53 Å
Volume 45.8 Å³ per formula unit, formation energy -44 kJ/mol